# Lowest-energy products of mixtures of solids, 0 K (calculated, machine-learned potential)

Bi2S3 + 2 Pu = 2 Bi + Pu2S3
Formation energies (kJ/mol): Bi2S3 -144; Pu 0; Bi 0; Pu2S3 -1049.
ΔE = 2×(0) + 1×(-1049) − 1×(-144) − 2×(0) = -905 ± 60 kJ/mol

SrF2 + SbF5: no products of lower energy found

---

Cs2Te + Rb2Te: no products of lower energy found

Na2Te + MoTe2: no products of lower energy found

NaI + Fe: no products of lower energy found

---

2 TaCl5 + 5 Sr -> 2 Ta + 5 SrCl2   -583 ± 8 kcal/mol
RbI + Dy: no products of lower energy found
RuTe2 + 4 Rb -> Ru + 2 Rb2Te   -132 ± 6 kcal/mol

---

GdBr3 + PaBr5: no products of lower energy found
NbCl5 + 5 Na ⟶ Nb + 5 NaCl   -13.00 ± 0.2 eV
Sc2S3 + Nd2S3 ⟶ 2 NdScS3   -0.18 ± 0.2 eV
BBr3 + In ⟶ B + InBr3   -1.53 ± 0.1 eV
Nd2O3 + Rh2O3 ⟶ 2 NdRhO3   -1.06 ± 0.17 eV
HgSe + Sm2Se3: no products of lower energy found
ZrBr4 + KBr: no products of lower energy found
CaI2 + TaI5: no products of lower energy found
3 PdO + 2 Eu ⟶ 3 Pd + Eu2O3   -13.77 ± 0.16 eV
XeF4 + Th ⟶ Xe + ThF4   -19.19 ± 0.12 eV

---

InF3 + Ir: no products of lower energy found

WS2 + EuS: no products of lower energy found

HoBr3 + HBr: no products of lower energy found

---

SbCl5 + BaCl2: no products of lower energy found

Lu2S3 + PtS2: no products of lower energy found

SnI4 + 13 PtI2 -> 10 PtI3 + Pt3Sn
Formation energies (kcal/mol): SnI4 -48.9; PtI2 -8.0; PtI3 -12.5; Pt3Sn -37.0.
ΔE = 10×(-12.5) + 1×(-37.0) − 1×(-48.9) − 13×(-8.0) ≈ -9 ± 7 kcal/mol

3 PCl5 + 5 Ga -> 3 P + 5 GaCl3
Formation energies (kcal/mol): PCl5 -105; Ga 0; P 0; GaCl3 -125.
ΔE = 3×(0) + 5×(-125) − 3×(-105) − 5×(0) = -310 ± 10 kcal/mol

3 PuO2 + 4 Pr -> 3 Pu + 2 Pr2O3
Formation energies (kcal/mol): PuO2 -249.5; Pr 0.0; Pu 0.0; Pr2O3 -429.7.
ΔE = 3×(0.0) + 2×(-429.7) − 3×(-249.5) − 4×(0.0) ≈ -111 ± 6 kcal/mol

As2Se3 + PuSe2: no products of lower energy found